## MgMnN2 polymorphs (computed, ±7 meV/atom)

A) R-3m, 36.3 Å³ per formula unit, relative energy 0 meV/atom
   Mg: 6 N at 2.16 Å
   Mn: 6 N at 2.02 Å
   N: 3 Mn at 2.02 Å, 3 Mg at 2.16 Å

B) P2_1, 43.8 Å³ per formula unit, relative energy 233 meV/atom
   Mg: 5 N at 2.06–2.16 Å
   Mg: 5 N at 2.07–2.14 Å
   Mn: 5 N at 1.82–2.25 Å
   Mn: 5 N at 1.91–2.09 Å
   N: 3 Mn at 1.83–2.25 Å, 2 Mg at 2.10–2.13 Å
   N: 3 Mn at 1.91–2.09 Å, 2 Mg at 2.06 Å
   N: 2 Mn at 1.83–2.07 Å, 3 Mg at 2.09–2.16 Å
   N: 2 Mn at 1.82–2.07 Å, 3 Mg at 2.09–2.14 Å

C) Pbca, 48.5 Å³ per formula unit, relative energy 317 meV/atom
   Mg: 4 N at 2.07–2.11 Å
   Mg: 4 N at 2.04–2.12 Å
   Mn: 4 N at 1.81–1.85 Å, 2 Mn at 2.47–2.51 Å
   Mn: 4 N at 1.84–1.93 Å, 1 Mn at 2.51 Å
   N: 2 Mn at 1.81–1.93 Å, 2 Mg at 2.07–2.11 Å
   N: 2 Mn at 1.81–1.90 Å, 2 Mg at 2.04–2.12 Å
   N: 2 Mn at 1.82–1.85 Å, 2 Mg at 2.07–2.10 Å
   N: 2 Mn at 1.84–1.90 Å, 2 Mg at 2.09–2.11 Å

---

## Relaxed crystal structures (±1.2 kcal/mol per atom)

Zn5MnN4
Space group Pmn2_1 (No. 31), 20 atoms in the conventional cell
Cell: a = 6.562 Å, b = 4.990 Å, c = 7.247 Å
Mn ×2 at 0.5000 0.2754 0.7561
Zn ×4 at 0.2477 0.7014 0.5790
Zn ×4 at 0.2517 0.7901 0.9462
Zn ×2 at 0.0000 0.2569 0.7584
N ×4 at 0.7497 0.0291 0.7235
N ×2 at 0.0000 0.4792 0.4983
N ×2 at 0.0000 0.5109 0.9898
Volume 118.7 Å³ per formula unit, formation energy -5 kcal/mol

MnZrN2
Space group Pnma (No. 62), 16 atoms in the conventional cell
Cell: a = 6.454 Å, b = 4.470 Å, c = 7.402 Å
Zr ×4 at 0.0902 0.7500 0.1307
Mn ×4 at 0.0792 0.7500 0.6196
N ×4 at 0.0803 0.2500 0.1137
N ×4 at 0.0837 0.2500 0.6323
Volume 53.4 Å³ per formula unit, formation energy -106 kcal/mol

MnZrN2
Space group R-3m (No. 166), 12 atoms in the conventional cell
Cell: a = 3.233 Å, c = 15.414 Å
Zr ×3 at 0.3333 0.6667 0.1667
Mn ×3 at 0.0000 0.0000 0.0000
N ×6 at 0.6667 0.3333 0.0892
Volume 46.5 Å³ per formula unit, formation energy -109 kcal/mol

---

Mn2N2Se3O12
Space group P2_12_12_1 (No. 19), 76 atoms in the conventional cell
Cell: a = 9.869 Å, b = 9.948 Å, c = 10.408 Å
Mn ×4 at 0.4135 0.4095 0.4139
Mn ×4 at 0.1466 0.1358 0.1525
Se ×4 at 0.3704 0.5509 0.7314
Se ×4 at 0.5400 0.7174 0.3707
Se ×4 at 0.7278 0.3721 0.5330
N ×4 at 0.7090 0.7213 0.7002
N ×4 at 0.9372 0.9453 0.9296
O ×4 at 0.4147 0.7098 0.7533
O ×4 at 0.7037 0.7363 0.4070
O ×4 at 0.7515 0.4314 0.6762
O ×4 at 0.3015 0.2734 0.4903
O ×4 at 0.2726 0.4820 0.3058
O ×4 at 0.4928 0.2852 0.2664
O ×4 at 0.5194 0.9561 0.6967
O ×4 at 0.9551 0.7175 0.5140
O ×4 at 0.7086 0.5306 0.9230
O ×4 at 0.3547 0.5198 0.5810
O ×4 at 0.5219 0.5536 0.3556
O ×4 at 0.5661 0.3424 0.5108
Volume 255.5 Å³ per formula unit, formation energy -195 kcal/mol

---

Mn2OsN3
Space group Cmc2_1 (No. 36), 24 atoms in the conventional cell
Cell: a = 9.529 Å, b = 5.345 Å, c = 5.295 Å
Mn ×8 at 0.1505 0.6741 0.0334
Os ×4 at 0.0000 0.1366 0.9228
N ×8 at 0.1730 0.6746 0.3985
N ×4 at 0.5000 0.7010 0.3013
Volume 67.4 Å³ per formula unit, formation energy 16 kcal/mol

---

Pb3MnN3
Space group P1 (No. 1), 14 atoms in the conventional cell
Cell: a = 3.542 Å, b = 10.268 Å, c = 10.271 Å, α = 60.11 °, β = 89.73 °, γ = 89.83 °
Mn ×1 at 0.7500 0.6669 0.6670
Mn ×1 at 0.2499 0.3332 0.3332
Pb ×1 at 0.2465 0.6580 0.3561
Pb ×1 at 0.2535 0.3558 0.9857
Pb ×1 at 0.2499 0.9866 0.6578
Pb ×1 at 0.7454 0.3459 0.6351
Pb ×1 at 0.7510 0.6349 0.0196
Pb ×1 at 0.7537 0.0187 0.3457
N ×1 at 0.7445 0.6010 0.5156
N ×1 at 0.7537 0.5154 0.8836
N ×1 at 0.7517 0.8840 0.6008
N ×1 at 0.2472 0.3842 0.4746
N ×1 at 0.2508 0.4744 0.1412
N ×1 at 0.2522 0.1409 0.3841
Volume 161.9 Å³ per formula unit, formation energy 80 kcal/mol

---

PbMnN2
Space group P2_1/m (No. 11), 8 atoms in the conventional cell
Cell: a = 3.839 Å, b = 3.807 Å, c = 7.404 Å, β = 96.84 °
Mn ×2 at 0.7601 0.7500 0.5682
Pb ×2 at 0.7669 0.7500 0.1451
N ×2 at 0.7536 0.2500 0.5034
N ×2 at 0.8581 0.7500 0.8219
Volume 53.7 Å³ per formula unit, formation energy 29 kcal/mol

---

Pb4MnN4
Space group P-1 (No. 2), 18 atoms in the conventional cell
Cell: a = 6.041 Å, b = 7.338 Å, c = 9.062 Å, α = 99.78 °, β = 99.35 °, γ = 113.00 °
Mn ×2 at 0.3455 0.0074 0.2211
Pb ×2 at 0.1486 0.5959 0.8758
Pb ×2 at 0.2192 0.1519 0.9008
Pb ×2 at 0.3155 0.4041 0.3427
Pb ×2 at 0.8116 0.1531 0.5066
N ×2 at 0.1152 0.0408 0.3202
N ×2 at 0.1692 0.8860 0.0193
N ×2 at 0.4834 0.8825 0.3262
N ×2 at 0.4448 0.7363 0.7560
Volume 176.3 Å³ per formula unit, formation energy 110 kcal/mol

---

Pb3Mn3N5
Space group P-1 (No. 2), 22 atoms in the conventional cell
Cell: a = 5.733 Å, b = 8.406 Å, c = 8.650 Å, α = 61.71 °, β = 86.82 °, γ = 70.09 °
Mn ×2 at 0.6193 0.3385 0.9704
Mn ×2 at 0.7100 0.3985 0.5891
Mn ×2 at 0.1823 0.1983 0.7030
Pb ×2 at 0.3386 0.8439 0.5765
Pb ×2 at 0.7585 0.9627 0.8933
Pb ×2 at 0.0516 0.3885 0.2265
N ×2 at 0.8860 0.3364 0.7969
N ×2 at 0.9483 0.2570 0.5062
N ×2 at 0.3539 0.5926 0.8445
N ×2 at 0.4241 0.3437 0.5795
N ×2 at 0.3652 0.9307 0.9051
Volume 171.1 Å³ per formula unit, formation energy 67 kcal/mol

---

PbMn2N2
Space group Ibam (No. 72), 20 atoms in the conventional cell
Cell: a = 5.396 Å, b = 6.795 Å, c = 8.789 Å
Mn ×8 at 0.1079 0.8312 0.5000
Pb ×4 at 0.5000 0.0000 0.2500
N ×8 at 0.7299 0.4105 0.5000
Volume 80.6 Å³ per formula unit, formation energy 22 kcal/mol

---

Mn12Pt4N
Space group P2/m (No. 10), 17 atoms in the conventional cell
Cell: a = 4.492 Å, b = 5.520 Å, c = 9.561 Å, β = 90.02 °
Mn ×2 at 0.2545 0.0000 0.1720
Mn ×2 at 0.2475 0.5000 0.6691
Mn ×4 at 0.2494 0.2461 0.4154
Mn ×4 at 0.2525 0.7422 0.9141
Pt ×2 at 0.2578 0.5000 0.1699
Pt ×2 at 0.2534 0.0000 0.6635
N ×1 at 0.0000 0.0000 0.0000
Volume 237.0 Å³ per formula unit, formation energy -135 kcal/mol

---

## Isostructural MnGN2, G = Ti, Zr and Hf, Pnma (No. 62) (±5 kJ/mol per atom)

compound  a (Å)  b (Å)  c (Å)  G–N distance (Å)  formation energy (kJ/mol)
MnTiN2    6.101  4.208  7.059  1.95              -405
MnZrN2    6.454  4.470  7.402  2.08              -442
MnHfN2    6.415  4.433  7.427  2.07              -464

---

## Mixtures of solids and their lowest-energy products at 0 K

Mn3N2 + PmN: no products of lower energy found
Sb2Se3 + ThSe2: no products of lower energy found
TaF5 + InF3: no products of lower energy found
MgTe + Ce2Te3: no products of lower energy found
CsI + Cd: no products of lower energy found
SrO + Os: no products of lower energy found

---

Mn3N2 + PrN: no products of lower energy found
Pm2S3 + MnS: no products of lower energy found
MgCl2 + Ir: no products of lower energy found
HfF4 + SnF4: no products of lower energy found

---

## Median bond lengths in relaxed crystals

| bond | neighbours | average length, median (Å) | average length, middle 80% (Å) | crystals | example |
| --- | --- | --- | --- | --- | --- |
| Mn–N | 4 | 2.01 | 1.79–2.13 | 82 | MnGa2N3 |
| Tc–N | 4 | 1.83 | 1.80–2.01 | 4 | TcN |
| Re–N | 4 | 1.86 | 1.82–1.94 | 30 | Ni2ReN3 |

---

## Mixtures of solids and their lowest-energy products at 0 K

Mn3N2 + CrN: no products of lower energy found
MgTe + Sr ⟶ Mg + SrTe   -1.89 ± 0.12 eV
Eu2O3 + 2 RuO2 ⟶ Eu2Ru2O7   -0.29 ± 0.18 eV